## Relaxed crystal structures (computed, ±0.03 eV per atom)

Mn12O5F19
Space group P1 (No. 1), 36 atoms in the conventional cell
Cell: a = 4.732 Å, b = 5.760 Å, c = 15.662 Å, α = 90.63 °, β = 90.19 °, γ = 90.35 °
Mn ×1 at 0.9879 0.1715 0.5952; neighbours 2 O at 1.84–1.87 Å, 4 F at 2.02–2.13 Å
Mn ×1 at 0.9767 0.8417 0.7506; neighbours 5 F at 2.01–2.20 Å, 1 O at 2.17 Å
Mn ×1 at 0.0168 0.1788 0.9165; neighbours 1 O at 2.02 Å, 5 F at 2.06–2.35 Å
Mn ×1 at 0.9843 0.1409 0.2519; neighbours 2 O at 1.78–1.94 Å, 4 F at 1.99–2.24 Å
Mn ×1 at 0.9868 0.8635 0.4162; neighbours 1 O at 1.81 Å, 5 F at 1.94–2.15 Å
Mn ×1 at 0.0011 0.8405 0.0866; neighbours 5 F at 2.05–2.21 Å, 1 O at 2.06 Å
Mn ×1 at 0.5060 0.3122 0.4120; neighbours 1 O at 2.05 Å, 5 F at 2.09–2.41 Å
Mn ×1 at 0.4988 0.3399 0.0811; neighbours 5 F at 2.06–2.21 Å, 1 O at 2.09 Å
Mn ×1 at 0.4925 0.3255 0.7373; neighbours 2 O at 1.85–1.87 Å, 4 F at 2.01–2.11 Å
Mn ×1 at 0.4843 0.6350 0.9170; neighbours 1 O at 1.77 Å, 5 F at 1.97–2.18 Å
Mn ×1 at 0.4732 0.6504 0.5806; neighbours 5 F at 2.02–2.20 Å, 1 O at 2.15 Å
Mn ×1 at 0.5308 0.6800 0.2506; neighbours 1 O at 2.00 Å, 5 F at 2.08–2.36 Å
O ×1 at 0.7623 0.1269 0.6895; neighbours 3 Mn at 1.84–2.17 Å
O ×1 at 0.8003 0.0908 0.3607; neighbours 3 Mn at 1.81–2.05 Å
O ×1 at 0.7946 0.9128 0.1992; neighbours 3 Mn at 1.78–2.06 Å
O ×1 at 0.2879 0.4140 0.9674; neighbours 3 Mn at 1.77–2.09 Å
O ×1 at 0.2623 0.3673 0.6433; neighbours 3 Mn at 1.85–2.15 Å
F ×1 at 0.7887 0.1191 0.0259; neighbours 3 Mn at 2.06–2.13 Å
F ×1 at 0.7481 0.8599 0.8666; neighbours 3 Mn at 1.97–2.35 Å
F ×1 at 0.7668 0.9067 0.5257; neighbours 3 Mn at 2.02–2.20 Å
F ×1 at 0.7167 0.3720 0.8454; neighbours 3 Mn at 2.01–2.18 Å
F ×1 at 0.7157 0.6162 0.6904; neighbours 3 Mn at 2.01–2.11 Å
F ×1 at 0.7264 0.3918 0.5246; neighbours 3 Mn at 2.09 Å
F ×1 at 0.7328 0.6070 0.3673; neighbours 3 Mn at 2.04–2.13 Å
F ×1 at 0.7522 0.3997 0.1932; neighbours 3 Mn at 2.08–2.15 Å
F ×1 at 0.7429 0.6157 0.0175; neighbours 3 Mn at 1.99–2.21 Å
F ×1 at 0.2759 0.5912 0.8038; neighbours 3 Mn at 2.04–2.20 Å
F ×1 at 0.2347 0.6343 0.4661; neighbours 3 Mn at 1.94–2.41 Å
F ×1 at 0.2940 0.6242 0.1404; neighbours 3 Mn at 2.05–2.12 Å
F ×1 at 0.2586 0.3681 0.3024; neighbours 3 Mn at 1.99–2.36 Å
F ×1 at 0.2378 0.0964 0.8061; neighbours 3 Mn at 2.08–2.09 Å
F ×1 at 0.2142 0.1267 0.4869; neighbours 3 Mn at 2.02–2.15 Å
F ×1 at 0.2103 0.8768 0.6387; neighbours 3 Mn at 2.02–2.12 Å
F ×1 at 0.2487 0.8923 0.9720; neighbours 3 Mn at 2.04–2.18 Å
F ×1 at 0.2359 0.1266 0.1502; neighbours 3 Mn at 1.99–2.21 Å
F ×1 at 0.2533 0.8835 0.3210; neighbours 3 Mn at 1.96–2.24 Å
Volume 426.9 Å³ per formula unit, formation energy −95.96 eV per formula unit

---

Mn6O5F7
Space group P1 (No. 1), 36 atoms in the conventional cell
Cell: a = 4.659 Å, b = 5.645 Å, c = 15.249 Å, α = 89.44 °, β = 87.29 °, γ = 86.14 °
Mn ×1 at 0.9538 0.1561 0.5842; neighbours 3 O at 1.81–2.10 Å, 3 F at 1.94–2.53 Å
Mn ×1 at 0.0186 0.8458 0.7516; neighbours 2 O at 2.04–2.15 Å, 4 F at 2.05–2.18 Å
Mn ×1 at 0.9676 0.1653 0.9207; neighbours 2 O at 1.85–1.87 Å, 4 F at 1.94–2.11 Å
Mn ×1 at 0.0160 0.1897 0.2522; neighbours 3 O at 2.09 Å, 3 F at 2.11–2.46 Å
Mn ×1 at 0.9797 0.8528 0.4175; neighbours 2 O at 1.83–1.86 Å, 4 F at 1.98–2.23 Å
Mn ×1 at 0.9374 0.8219 0.0806; neighbours 2 O at 2.06–2.08 Å, 4 F at 2.06–2.49 Å
Mn ×1 at 0.5208 0.3337 0.4166; neighbours 3 O at 1.85–1.96 Å, 3 F at 2.05–2.14 Å
Mn ×1 at 0.5163 0.3545 0.0807; neighbours 3 O at 1.80 Å, 3 F at 1.96–2.00 Å
Mn ×1 at 0.5262 0.3644 0.7542; neighbours 3 O at 1.86–1.93 Å, 3 F at 2.02–2.19 Å
Mn ×1 at 0.4934 0.6327 0.9127; neighbours 3 O at 1.85–1.91 Å, 3 F at 2.00–2.18 Å
Mn ×1 at 0.5357 0.6576 0.5767; neighbours 2 O at 1.84–1.87 Å, 4 F at 1.99–2.18 Å
Mn ×1 at 0.5045 0.6154 0.2512; neighbours 2 O at 1.83–1.90 Å, 4 F at 1.95–2.16 Å
O ×1 at 0.7782 0.1389 0.6926; neighbours 3 Mn at 1.81–2.15 Å
O ×1 at 0.7799 0.1043 0.3670; neighbours 3 Mn at 1.83–2.09 Å
O ×1 at 0.7495 0.1307 0.0255; neighbours 3 Mn at 1.80–2.08 Å
O ×1 at 0.7710 0.8722 0.5241; neighbours 3 Mn at 1.84–2.10 Å
O ×1 at 0.7281 0.3798 0.8615; neighbours 3 Mn at 1.85–1.93 Å
O ×1 at 0.7201 0.3860 0.5242; neighbours 3 Mn at 1.87–1.96 Å
O ×1 at 0.7168 0.3875 0.1784; neighbours 3 Mn at 1.81–2.09 Å
O ×1 at 0.6740 0.5982 0.0223; neighbours 3 Mn at 1.81–2.06 Å
O ×1 at 0.3020 0.6102 0.8097; neighbours 3 Mn at 1.85–2.04 Å
O ×1 at 0.3232 0.3805 0.3114; neighbours 3 Mn at 1.83–2.09 Å
F ×1 at 0.7575 0.8879 0.8649; neighbours 3 Mn at 2.06–2.11 Å
F ×1 at 0.7378 0.8633 0.2033; neighbours 3 Mn at 1.95–2.46 Å
F ×1 at 0.7577 0.6293 0.6896; neighbours 3 Mn at 2.05–2.11 Å
F ×1 at 0.7695 0.6010 0.3560; neighbours 3 Mn at 2.04–2.14 Å
F ×1 at 0.2492 0.3705 0.9850; neighbours 3 Mn at 1.96–2.18 Å
F ×1 at 0.3014 0.4314 0.6453; neighbours 3 Mn at 1.99–2.53 Å
F ×1 at 0.2675 0.6176 0.4650; neighbours 3 Mn at 1.98–2.18 Å
F ×1 at 0.2414 0.5950 0.1393; neighbours 3 Mn at 1.99–2.16 Å
F ×1 at 0.2210 0.1285 0.8164; neighbours 3 Mn at 1.94–2.19 Å
F ×1 at 0.2164 0.1292 0.4815; neighbours 3 Mn at 1.94–2.23 Å
F ×1 at 0.2578 0.9082 0.6291; neighbours 3 Mn at 2.00–2.17 Å
F ×1 at 0.2097 0.8803 0.9650; neighbours 3 Mn at 2.00–2.16 Å
F ×1 at 0.2604 0.1171 0.1346; neighbours 3 Mn at 2.00–2.49 Å
F ×1 at 0.2398 0.8623 0.3095; neighbours 3 Mn at 1.99–2.25 Å
Volume 199.8 Å³ per formula unit, formation energy −43.36 eV per formula unit

---

Mn6O5F7
Space group P1 (No. 1), 36 atoms in the conventional cell
Cell: a = 4.578 Å, b = 5.626 Å, c = 15.278 Å, α = 89.87 °, β = 87.58 °, γ = 89.33 °
Mn ×1 at 0.9959 0.1781 0.5851; neighbours 3 F at 2.05–2.33 Å, 3 O at 2.06–2.18 Å
Mn ×1 at 0.0152 0.8353 0.7630; neighbours 2 O at 1.86–1.88 Å, 4 F at 2.01–2.12 Å
Mn ×1 at 0.0011 0.1533 0.9245; neighbours 3 O at 1.87–2.04 Å, 3 F at 1.95–2.13 Å
Mn ×1 at 0.9315 0.1757 0.2505; neighbours 3 O at 2.03–2.14 Å, 3 F at 2.07–2.39 Å
Mn ×1 at 0.9673 0.8534 0.4222; neighbours 2 O at 1.84–1.87 Å, 4 F at 2.02–2.09 Å
Mn ×1 at 0.9543 0.8619 0.0872; neighbours 2 O at 1.82–1.91 Å, 4 F at 1.95–2.11 Å
Mn ×1 at 0.5235 0.3416 0.4194; neighbours 2 O at 1.83 Å, 4 F at 2.01–2.10 Å
Mn ×1 at 0.4825 0.3448 0.0758; neighbours 3 O at 1.88–1.95 Å, 3 F at 2.01–2.10 Å
Mn ×1 at 0.4932 0.3642 0.7460; neighbours 2 O at 1.80–1.94 Å, 4 F at 1.96–2.07 Å
Mn ×1 at 0.4971 0.6473 0.9113; neighbours 3 O at 1.87–2.00 Å, 3 F at 1.92–2.13 Å
Mn ×1 at 0.5261 0.6447 0.5808; neighbours 3 O at 1.87–1.96 Å, 3 F at 2.05–2.24 Å
Mn ×1 at 0.4997 0.6496 0.2401; neighbours 2 O at 1.84–1.86 Å, 4 F at 1.99–2.17 Å
O ×1 at 0.7663 0.1083 0.3730; neighbours 3 Mn at 1.83–2.03 Å
O ×1 at 0.7736 0.1201 0.0279; neighbours 3 Mn at 1.87–1.95 Å
O ×1 at 0.7961 0.8769 0.8670; neighbours 3 Mn at 1.86–2.04 Å
O ×1 at 0.7730 0.8763 0.5299; neighbours 3 Mn at 1.84–2.18 Å
O ×1 at 0.7288 0.8854 0.1879; neighbours 3 Mn at 1.82–2.14 Å
O ×1 at 0.7260 0.4038 0.5183; neighbours 3 Mn at 1.84–2.06 Å
O ×1 at 0.6854 0.4089 0.1777; neighbours 3 Mn at 1.84–2.07 Å
O ×1 at 0.2811 0.3782 0.9687; neighbours 3 Mn at 1.92–2.00 Å
O ×1 at 0.2941 0.6247 0.8079; neighbours 3 Mn at 1.87–1.94 Å
O ×1 at 0.3104 0.3949 0.6445; neighbours 3 Mn at 1.80–2.13 Å
F ×1 at 0.7757 0.0991 0.7069; neighbours 3 Mn at 2.04–2.13 Å
F ×1 at 0.7460 0.3735 0.8463; neighbours 3 Mn at 1.96–2.13 Å
F ×1 at 0.7817 0.6090 0.6918; neighbours 3 Mn at 2.02–2.11 Å
F ×1 at 0.7527 0.6062 0.3490; neighbours 3 Mn at 2.07–2.10 Å
F ×1 at 0.7227 0.6189 0.0141; neighbours 3 Mn at 1.92–2.10 Å
F ×1 at 0.2570 0.6081 0.4623; neighbours 3 Mn at 2.01–2.24 Å
F ×1 at 0.2138 0.6145 0.1310; neighbours 3 Mn at 1.95–2.17 Å
F ×1 at 0.2948 0.3833 0.3079; neighbours 3 Mn at 2.03–2.25 Å
F ×1 at 0.2444 0.1222 0.8168; neighbours 3 Mn at 1.95–2.12 Å
F ×1 at 0.2492 0.1009 0.4747; neighbours 3 Mn at 2.02–2.09 Å
F ×1 at 0.2591 0.8756 0.6512; neighbours 3 Mn at 2.01–2.33 Å
F ×1 at 0.2352 0.8765 0.9878; neighbours 3 Mn at 1.95–2.13 Å
F ×1 at 0.2179 0.1206 0.1434; neighbours 3 Mn at 2.01–2.11 Å
F ×1 at 0.2274 0.8642 0.3084; neighbours 3 Mn at 1.99–2.39 Å
Volume 196.6 Å³ per formula unit, formation energy −43.08 eV per formula unit

---

Mn6O11F
Space group Cm (No. 8), 36 atoms in the conventional cell
Cell: a = 8.506 Å, b = 6.199 Å, c = 6.947 Å, β = 112.31 °
Mn ×2 at 0.3316 0.0000 0.8361; neighbours 6 O at 1.88–1.94 Å
Mn ×2 at 0.3468 0.0000 0.3342; neighbours 5 O at 1.80–1.89 Å, 1 F at 1.95 Å, 1 Mn at 2.79 Å
Mn ×2 at 0.6609 0.0000 0.6670; neighbours 6 O at 1.86–1.90 Å, 1 Mn at 2.79 Å
Mn ×2 at 0.6686 0.0000 0.1578; neighbours 6 O at 1.87–1.97 Å
Mn ×2 at 0.9918 0.0000 0.5102; neighbours 5 O at 1.78–1.88 Å, 1 F at 1.98 Å
Mn ×2 at 0.0006 0.0000 0.9927; neighbours 5 O at 1.90–1.96 Å, 1 F at 2.07 Å
O ×4 at 0.6618 0.3066 0.6709; neighbours 3 Mn at 1.88–1.90 Å
O ×4 at 0.3367 0.3052 0.3288; neighbours 3 Mn at 1.88–1.90 Å
O ×2 at 0.4322 0.0000 0.6274; neighbours 3 Mn at 1.86–1.94 Å
O ×2 at 0.7656 0.0000 0.9577; neighbours 3 Mn at 1.87–1.92 Å
O ×2 at 0.8865 0.0000 0.6884; neighbours 3 Mn at 1.78–1.96 Å
O ×2 at 0.5681 0.0000 0.3708; neighbours 3 Mn at 1.80–1.97 Å
O ×2 at 0.2374 0.0000 0.0434; neighbours 3 Mn at 1.88–1.91 Å
O ×4 at 0.5006 0.1930 0.9999; neighbours 3 Mn at 1.87–1.90 Å
F ×2 at 0.1115 0.0000 0.3152; neighbours 3 Mn at 1.95–2.07 Å
Volume 169.5 Å³ per formula unit, formation energy −34.10 eV per formula unit

---

Mn6O5F7
Space group P1 (No. 1), 36 atoms in the conventional cell
Cell: a = 4.972 Å, b = 5.588 Å, c = 14.391 Å, α = 92.27 °, β = 94.56 °, γ = 90.06 °
Mn ×1 at 0.0421 0.9013 0.9977; neighbours 3 O at 1.87–1.99 Å, 3 F at 1.90–2.20 Å
Mn ×1 at 0.5196 0.1545 0.8323; neighbours 2 O at 1.86–1.90 Å, 4 F at 1.92–2.13 Å
Mn ×1 at 0.9768 0.9185 0.6606; neighbours 2 O at 1.87–1.90 Å, 4 F at 1.96–2.21 Å
Mn ×1 at 0.4717 0.9104 0.5034; neighbours 3 O at 1.85–2.41 Å, 3 F at 1.89–2.13 Å
Mn ×1 at 0.0177 0.0012 0.3250; neighbours 4 F at 2.04–2.13 Å, 2 O at 2.06–2.69 Å
Mn ×1 at 0.4783 0.8686 0.1592; neighbours 3 O at 1.86–1.95 Å, 3 F at 1.88–2.25 Å
Mn ×1 at 0.0144 0.4342 0.8371; neighbours 3 O at 1.87–1.92 Å, 3 F at 2.03–2.14 Å
Mn ×1 at 0.5605 0.6037 0.9893; neighbours 4 O at 1.86–1.95 Å, 2 F at 1.99–2.30 Å
Mn ×1 at 0.4703 0.5752 0.3380; neighbours 3 O at 1.85–1.95 Å, 3 F at 1.95–2.24 Å
Mn ×1 at 0.9808 0.4469 0.5026; neighbours 3 O at 1.77–2.17 Å, 3 F at 1.91–2.40 Å
Mn ×1 at 0.4962 0.6005 0.6755; neighbours 3 O at 1.92–1.98 Å, 3 F at 1.97–2.19 Å
Mn ×1 at 0.0313 0.4622 0.1581; neighbours 4 F at 2.00–2.29 Å, 2 O at 2.18–2.35 Å
O ×1 at 0.3066 0.8526 0.6115; neighbours 3 Mn at 1.85–1.92 Å
O ×1 at 0.7297 0.8326 0.0711; neighbours 3 Mn at 1.86–1.99 Å
O ×1 at 0.2526 0.7694 0.2514; neighbours 4 Mn at 1.90–2.35 Å
O ×1 at 0.8763 0.6573 0.9205; neighbours 3 Mn at 1.87–1.95 Å
O ×1 at 0.2557 0.6769 0.4377; neighbours 4 Mn at 1.87–2.69 Å
O ×1 at 0.2626 0.6712 0.0668; neighbours 4 Mn at 1.94–2.18 Å
O ×1 at 0.7862 0.6648 0.5931; neighbours 4 Mn at 1.90–2.41 Å
O ×1 at 0.7255 0.4098 0.4103; neighbours 2 Mn at 1.77–1.85 Å
O ×1 at 0.6791 0.3915 0.7625; neighbours 3 Mn at 1.90–1.92 Å
O ×1 at 0.3549 0.3923 0.9014; neighbours 3 Mn at 1.86–1.93 Å
F ×1 at 0.6885 0.9116 0.7508; neighbours 3 Mn at 1.99–2.19 Å
F ×1 at 0.3769 0.9162 0.9072; neighbours 3 Mn at 1.92–2.30 Å
F ×1 at 0.6890 0.9013 0.4010; neighbours 3 Mn at 1.89–2.24 Å
F ×1 at 0.1877 0.6584 0.7516; neighbours 3 Mn at 1.97–2.21 Å
F ×1 at 0.7191 0.5943 0.2404; neighbours 3 Mn at 1.95–2.25 Å
F ×1 at 0.7235 0.3499 0.0687; neighbours 2 Mn at 1.99 Å
F ×1 at 0.2448 0.3736 0.6013; neighbours 2 Mn at 1.91–2.00 Å
F ×1 at 0.2183 0.2981 0.2730; neighbours 3 Mn at 2.08–2.13 Å
F ×1 at 0.7433 0.1312 0.5698; neighbours 3 Mn at 1.99–2.40 Å
F ×1 at 0.8843 0.1384 0.9128; neighbours 3 Mn at 1.96–2.14 Å
F ×1 at 0.7056 0.0848 0.2311; neighbours 2 Mn at 1.88–2.04 Å
F ×1 at 0.1837 0.1602 0.4488; neighbours 3 Mn at 2.05–2.13 Å
F ×1 at 0.2042 0.1287 0.0869; neighbours 3 Mn at 1.90–2.29 Å
F ×1 at 0.1418 0.1575 0.7513; neighbours 3 Mn at 1.96–2.13 Å
Volume 199.1 Å³ per formula unit, formation energy −43.18 eV per formula unit

---

Mn8O13F3
Space group P1 (No. 1), 24 atoms in the conventional cell
Cell: a = 4.511 Å, b = 5.804 Å, c = 9.032 Å, α = 89.78 °, β = 86.23 °, γ = 89.78 °
Mn ×1 at 0.9995 0.0011 0.0000; neighbours 4 O at 1.89 Å, 2 F at 2.14–2.20 Å
Mn ×1 at 0.4576 0.2488 0.7330; neighbours 4 O at 1.80–1.90 Å, 2 F at 1.94–1.96 Å
Mn ×1 at 0.0217 0.5012 0.0090; neighbours 5 O at 1.90–2.12 Å, 1 F at 2.32 Å
Mn ×1 at 0.9905 0.9998 0.4956; neighbours 6 O at 1.88–1.96 Å
Mn ×1 at 0.5292 0.2600 0.2606; neighbours 5 O at 1.84–1.92 Å, 1 F at 1.97 Å, 1 Mn at 2.79 Å
Mn ×1 at 0.4691 0.7506 0.7364; neighbours 4 O at 1.86–1.98 Å, 2 F at 1.99–2.05 Å
Mn ×1 at 0.9999 0.4957 0.5003; neighbours 6 O at 1.87–1.94 Å
Mn ×1 at 0.5277 0.7409 0.2612; neighbours 5 O at 1.83–1.91 Å, 1 F at 1.96 Å, 1 Mn at 2.79 Å
O ×1 at 0.1927 0.2505 0.8980; neighbours 3 Mn at 1.85–1.90 Å
O ×1 at 0.8225 0.2514 0.1078; neighbours 3 Mn at 1.85–1.90 Å
O ×1 at 0.2858 0.0104 0.6454; neighbours 3 Mn at 1.80–1.96 Å
O ×1 at 0.8181 0.7507 0.1056; neighbours 3 Mn at 1.86–1.90 Å
O ×1 at 0.7911 0.2486 0.5923; neighbours 3 Mn at 1.88–1.90 Å
O ×1 at 0.2822 0.4845 0.6431; neighbours 3 Mn at 1.80–1.98 Å
O ×1 at 0.1896 0.7518 0.8969; neighbours 3 Mn at 1.86–1.90 Å
O ×1 at 0.1905 0.2491 0.3997; neighbours 3 Mn at 1.87–1.91 Å
O ×1 at 0.7022 0.9983 0.3541; neighbours 3 Mn at 1.88–1.92 Å
O ×1 at 0.1990 0.7482 0.4057; neighbours 3 Mn at 1.89–1.91 Å
O ×1 at 0.7012 0.5003 0.3546; neighbours 3 Mn at 1.83–1.94 Å
O ×1 at 0.8014 0.7490 0.5966; neighbours 3 Mn at 1.89 Å
O ×1 at 0.3465 0.5012 0.1681; neighbours 3 Mn at 1.85–2.12 Å
F ×1 at 0.6736 0.0169 0.8382; neighbours 3 Mn at 1.94–2.14 Å
F ×1 at 0.3405 0.0010 0.1632; neighbours 3 Mn at 1.96–2.20 Å
F ×1 at 0.6679 0.4899 0.8345; neighbours 3 Mn at 1.96–2.32 Å
Volume 236.0 Å³ per formula unit, formation energy −48.07 eV per formula unit

---

Mn3OF8
Space group Cc (No. 9), 48 atoms in the conventional cell
Cell: a = 8.322 Å, b = 5.015 Å, c = 13.247 Å, β = 91.35 °
Mn ×4 at 0.9906 0.9806 0.9953; neighbours 1 O at 1.81 Å, 5 F at 1.85–2.07 Å
Mn ×4 at 0.1790 0.5071 0.3387; neighbours 1 O at 1.73 Å, 5 F at 1.81–1.97 Å
Mn ×4 at 0.8339 0.4794 0.1677; neighbours 6 F at 1.81–2.10 Å
O ×4 at 0.3338 0.3547 0.9111; neighbours 2 Mn at 1.73–1.81 Å
F ×4 at 0.1531 0.2088 0.4164; neighbours 2 Mn at 1.83–1.97 Å
F ×4 at 0.1858 0.1994 0.7502; neighbours 2 Mn at 1.88 Å
F ×4 at 0.0279 0.3179 0.9106; neighbours 2 Mn at 1.82–2.06 Å
F ×4 at 0.0017 0.3721 0.2520; neighbours 2 Mn at 1.85–1.97 Å
F ×4 at 0.3472 0.6492 0.0790; neighbours 2 Mn at 1.85–2.04 Å
F ×4 at 0.3096 0.6788 0.7572; neighbours 2 Mn at 1.81–2.10 Å
F ×4 at 0.9750 0.3522 0.5874; neighbours 2 Mn at 1.81–2.07 Å
F ×4 at 0.6623 0.4060 0.5844; neighbours 2 Mn at 1.87–1.92 Å
Volume 138.2 Å³ per formula unit, formation energy −29.90 eV per formula unit

---

Mn6O5F7
Space group P1 (No. 1), 36 atoms in the conventional cell
Cell: a = 4.581 Å, b = 5.556 Å, c = 15.393 Å, α = 90.24 °, β = 90.47 °, γ = 91.72 °
Mn ×1 at 0.9893 0.8329 0.5821; neighbours 3 O at 1.87–2.03 Å, 3 F at 2.01–2.27 Å
Mn ×1 at 0.9737 0.1763 0.7645; neighbours 2 O at 1.80–1.95 Å, 4 F at 2.01–2.19 Å
Mn ×1 at 0.0024 0.8482 0.9192; neighbours 2 O at 1.90 Å, 4 F at 1.98–2.06 Å
Mn ×1 at 0.0661 0.8233 0.2479; neighbours 3 O at 2.06–2.11 Å, 3 F at 2.15–2.42 Å
Mn ×1 at 0.0118 0.1431 0.4209; neighbours 2 O at 1.84–1.92 Å, 4 F at 2.01–2.08 Å
Mn ×1 at 0.0728 0.1591 0.0874; neighbours 2 O at 1.81–1.89 Å, 4 F at 1.96–2.08 Å
Mn ×1 at 0.4503 0.6612 0.4200; neighbours 2 O at 1.84–1.87 Å, 4 F at 2.00–2.08 Å
Mn ×1 at 0.5441 0.6294 0.0765; neighbours 3 O at 1.88–1.91 Å, 3 F at 2.00–2.13 Å
Mn ×1 at 0.5089 0.6553 0.7431; neighbours 4 F at 2.01–2.20 Å, 2 O at 2.07–2.11 Å
Mn ×1 at 0.5048 0.3480 0.9165; neighbours 4 O at 1.90–1.99 Å, 2 F at 2.16–2.21 Å
Mn ×1 at 0.4707 0.3552 0.5792; neighbours 3 O at 1.91–1.96 Å, 3 F at 2.02–2.17 Å
Mn ×1 at 0.5057 0.3527 0.2430; neighbours 2 O at 1.83–1.86 Å, 4 F at 1.99–2.10 Å
O ×1 at 0.2162 0.8974 0.3723; neighbours 3 Mn at 1.84–2.06 Å
O ×1 at 0.2096 0.1124 0.8675; neighbours 3 Mn at 1.90–1.99 Å
O ×1 at 0.1970 0.1094 0.5325; neighbours 3 Mn at 1.92–1.96 Å
O ×1 at 0.2820 0.1151 0.1863; neighbours 3 Mn at 1.81–2.11 Å
O ×1 at 0.2460 0.5978 0.5201; neighbours 3 Mn at 1.84–2.03 Å
O ×1 at 0.3389 0.5967 0.1828; neighbours 3 Mn at 1.83–2.06 Å
O ×1 at 0.3210 0.3750 0.0259; neighbours 3 Mn at 1.88 Å
O ×1 at 0.7462 0.6136 0.9688; neighbours 3 Mn at 1.90–1.98 Å
O ×1 at 0.7105 0.3736 0.8100; neighbours 3 Mn at 1.80–2.11 Å
O ×1 at 0.7169 0.6079 0.6261; neighbours 3 Mn at 1.87–2.07 Å
F ×1 at 0.1753 0.9087 0.7014; neighbours 3 Mn at 2.02–2.20 Å
F ×1 at 0.2622 0.8742 0.0230; neighbours 3 Mn at 1.99–2.08 Å
F ×1 at 0.2426 0.6170 0.8557; neighbours 3 Mn at 1.98–2.16 Å
F ×1 at 0.2196 0.3973 0.6906; neighbours 3 Mn at 2.01–2.09 Å
F ×1 at 0.2286 0.3960 0.3492; neighbours 3 Mn at 2.03–2.10 Å
F ×1 at 0.7115 0.3791 0.4584; neighbours 3 Mn at 2.01–2.17 Å
F ×1 at 0.8123 0.3896 0.1462; neighbours 3 Mn at 2.00–2.13 Å
F ×1 at 0.7009 0.6261 0.3133; neighbours 3 Mn at 2.02–2.22 Å
F ×1 at 0.7371 0.8920 0.8180; neighbours 3 Mn at 1.99–2.07 Å
F ×1 at 0.7324 0.8925 0.4787; neighbours 3 Mn at 2.00–2.07 Å
F ×1 at 0.7168 0.1204 0.6449; neighbours 3 Mn at 2.02–2.27 Å
F ×1 at 0.8055 0.1155 0.9883; neighbours 3 Mn at 1.96–2.21 Å
F ×1 at 0.8102 0.8781 0.1320; neighbours 3 Mn at 2.00–2.15 Å
F ×1 at 0.7601 0.1300 0.3076; neighbours 3 Mn at 1.99–2.42 Å
Volume 195.8 Å³ per formula unit, formation energy −43.08 eV per formula unit